# Polymorphs of Na2Cr2O7 (computed, machine-learned potential, ±7 kJ/mol)

A) P-1, 153.5 Å³ per formula unit, energy above the lowest 3.8 kJ/mol; a = 6.802 Å, b = 6.931 Å, c = 7.115 Å, α = 113.2 °, β = 91.1 °, γ = 94.4 °
   Na: 7 O at 2.34–3.02 Å
   Cr: 4 O at 1.61–1.79 Å
   O: 1 to 2 Cr at 1.61–1.79 Å, 1 to 3 Na at 2.34–3.02 Å

B) P-1, 154.4 Å³ per formula unit, energy above the lowest 0.0 kJ/mol; a = 7.641 Å, b = 9.266 Å, c = 9.901 Å, α = 76.0 °, β = 70.9 °, γ = 70.6 °
   Na: 6 to 7 O at 2.30–2.95 Å
   Cr: 4 O at 1.61–1.79 Å
   O: 1 to 2 Cr at 1.61–1.79 Å, 1 to 2 Na at 2.30–2.95 Å

# Polymorphs of Na2Cr4O13 (±7 meV/atom)

a) Pc, 263.3 Å³ per formula unit, energy above the lowest 0 meV/atom
   Na: 7 to 8 O at 2.40–2.98 Å
   Cr: 4 O at 1.58–1.83 Å
   O: 1 to 2 Cr at 1.58–1.83 Å, 0 to 3 Na at 2.40–2.98 Å
b) P2_1/c, 282.7 Å³ per formula unit, energy above the lowest 7 meV/atom
   Na: 5 to 6 O at 2.37–2.78 Å
   Cr: 4 O at 1.58–1.85 Å
   O: 1 to 2 Cr at 1.58–1.85 Å, 0 to 2 Na at 2.37–2.78 Å
c) P2_1/c, 262.4 Å³ per formula unit, energy above the lowest 0 meV/atom
   Na: 7 to 9 O at 2.42–3.03 Å
   Cr: 4 O at 1.58–1.83 Å
   O: 1 to 2 Cr at 1.58–1.83 Å, 0 to 3 Na at 2.42–3.03 Å

# Polymorphs of Na2CrTiP3O12 (±12 kJ/mol)

A) C2, 227.8 Å³ per formula unit, relative energy 0.0 kJ/mol
   Na: 6 to 8 O at 2.31–2.84 Å
   Ti: 6 O at 1.92–1.95 Å
   Cr: 6 O at 1.90–2.03 Å
   P: 4 O at 1.50–1.54 Å
   O: 1 P at 1.50–1.54 Å, 0 to 1 Ti at 1.92–1.95 Å, 0 to 3 Na at 2.31–2.84 Å, 0 to 1 Cr at 1.90–2.03 Å

B) P2_13, 230.8 Å³ per formula unit, relative energy 60.4 kJ/mol
   Na: 3 to 6 O at 2.57–2.65 Å
   Ti: 6 O at 1.89–1.98 Å
   Cr: 6 O at 1.94 Å
   P: 4 O at 1.51–1.55 Å
   O: 1 P at 1.51–1.55 Å, 0 to 1 Cr at 1.94 Å, 0 to 1 Na at 2.57–2.65 Å, 0 to 1 Ti at 1.89–1.98 Å

# Polymorphs of Na2CuF4 (±5 kJ/mol)

1) I4/mmm, 88.0 Å³ per formula unit, energy above the lowest 180.4 kJ/mol; a = 3.892 Å, c = 11.615 Å
   Na (0.500, 0.500, 0.823): 8 F at 2.12–2.83 Å
   Cu (0.500, 0.500, 0.500): 4 F at 1.95 Å
   F (0.500, 0.000, 0.500): 2 Cu at 1.95 Å, 4 Na at 2.83 Å
   F (0.500, 0.000, 0.750): 4 Na at 2.12 Å
2) P2_1/c, 83.2 Å³ per formula unit, energy above the lowest 0.0 kJ/mol; a = 3.244 Å, b = 9.246 Å, c = 5.556 Å, β = 92.3 °
   Na (0.987, 0.182, 0.578): 7 F at 2.26–2.64 Å
   Cu (0.500, 0.000, 0.000): 6 F at 1.90–2.34 Å
   F (0.493, 0.309, 0.373): 1 Cu at 1.90 Å, 4 Na at 2.26–2.35 Å
   F (0.933, 0.049, 0.234): 2 Cu at 1.93–2.34 Å, 3 Na at 2.28–2.64 Å

# Polymorphs of Na2CuFeF7 (±1.7 kcal/mol)

1) C2/c, 136.4 Å³ per formula unit, relative energy 0.0 kcal/mol
   Na: 8 F at 2.13–2.91 Å
   Fe: 6 F at 1.90–1.95 Å
   Cu: 6 F at 1.90–2.20 Å
   F: 0 to 2 Cu at 1.90–2.20 Å, 0 to 1 Fe at 1.90–1.95 Å, 2 to 3 Na at 2.13–2.91 Å
2) C2/c, 136.8 Å³ per formula unit, relative energy 0.5 kcal/mol
   Na: 8 F at 2.16–2.87 Å
   Fe: 6 F at 1.89–1.95 Å
   Cu: 6 F at 1.91–2.16 Å
   F: 0 to 2 Cu at 1.91–2.16 Å, 0 to 1 Fe at 1.89–1.95 Å, 2 to 3 Na at 2.16–2.87 Å

# Polymorphs of Na2CuO2 (±0.8 kcal/mol)

a) P2_1/c, 72.5 Å³ per formula unit, relative energy 9.0 kcal/mol; a = 8.450 Å, b = 5.646 Å, c = 14.320 Å, β = 121.9 °
   Na: 3 to 5 O at 2.24–2.75 Å
   Cu: 3 to 4 O at 1.83–1.97 Å
   O: 1 to 2 Cu at 1.83–1.97 Å, 4 to 5 Na at 2.24–2.75 Å
b) I4/mmm, 69.0 Å³ per formula unit, relative energy 78.5 kcal/mol; a = 4.020 Å, c = 8.538 Å
   Na: 2 O at 2.13 Å
   Cu: 4 O at 2.01 Å
   O: 2 Cu at 2.01 Å, 2 Na at 2.13 Å
c) Immm, 64.7 Å³ per formula unit, relative energy 1.5 kcal/mol; a = 2.939 Å, b = 4.441 Å, c = 9.912 Å
   Na: 4 O at 2.29 Å
   Cu: 4 O at 1.96 Å
   O: 2 Cu at 1.96 Å, 4 Na at 2.29 Å
d) P2_1/m, 62.2 Å³ per formula unit, relative energy 3.3 kcal/mol; a = 5.640 Å, b = 2.891 Å, c = 8.072 Å, β = 109.1 °
   Na: 4 to 5 O at 2.26–2.52 Å
   Cu: 4 O at 1.94–1.99 Å
   O: 2 Cu at 1.94–1.99 Å, 4 to 5 Na at 2.26–2.52 Å
e) Cmc2_1, 60.4 Å³ per formula unit, relative energy 0.0 kcal/mol; a = 2.901 Å, b = 10.308 Å, c = 8.082 Å
   Na: 4 to 5 O at 2.28–2.54 Å
   Cu: 4 O at 1.95–1.97 Å
   O: 2 Cu at 1.95–1.97 Å, 4 to 5 Na at 2.28–2.54 Å